# K3ScMo3O12 polymorphs (computed, machine-learned potential, ±7 meV/atom)

A) Pca2_1, 341.6 Å³ per formula unit, relative energy 0 meV/atom
   K: 7 to 8 O at 2.63–3.44 Å
   Sc: 6 O at 2.06–2.11 Å
   Mo: 4 O at 1.73–1.80 Å
   O: 1 Mo at 1.73–1.80 Å, 1 to 4 K at 2.63–3.44 Å, 0 to 1 Sc at 2.06–2.11 Å
B) Pbcm, 344.1 Å³ per formula unit, relative energy 3 meV/atom
   K: 6 to 9 O at 2.63–3.52 Å
   Sc: 6 O at 2.06–2.11 Å
   Mo: 4 O at 1.73–1.80 Å
   O: 1 Mo at 1.73–1.80 Å, 1 to 3 K at 2.63–3.52 Å, 0 to 1 Sc at 2.06–2.11 Å

* * *

# K3Sm polymorphs

a) P6_3/mmc, 261.1 Å³ per formula unit, energy above the lowest 0 meV/atom; a = 9.019 Å, c = 7.413 Å
   K (0.337, 0.168, 0.750): 8 K at 4.47–4.55 Å, 4 Sm at 4.51 Å
   Sm (0.667, 0.333, 0.250): 12 K at 4.51 Å
b) I4/mmm, 262.9 Å³ per formula unit, energy above the lowest 0 meV/atom; a = 6.344 Å, c = 13.063 Å
   K (0.000, 0.500, 0.250): 8 K at 4.49–4.55 Å, 4 Sm at 4.55 Å
   K (0.500, 0.500, 0.000): 4 Sm at 4.49 Å, 8 K at 4.55 Å
   Sm (0.000, 0.000, 0.000): 12 K at 4.49–4.55 Å

* * *

# K3Ta polymorphs (±0.6 kcal/mol)

1) I4/mmm, 182.1 Å³ per formula unit, energy above the lowest 0.4 kcal/mol; a = 5.847 Å, c = 10.656 Å
   K (0.000, 0.500, 0.250): 4 Ta at 3.95 Å, 8 K at 3.95–4.13 Å
   K (0.500, 0.500, 0.000): 8 K at 3.95 Å, 4 Ta at 4.13 Å
   Ta (0.500, 0.500, 0.500): 12 K at 3.95–4.13 Å

2) Fm-3m, 183.2 Å³ per formula unit, energy above the lowest 0.0 kcal/mol; a = 9.016 Å
   K (0.250, 0.750, 0.750): 10 K at 3.90–4.51 Å, 4 Ta at 3.90 Å
   K (0.500, 0.000, 0.000): 8 K at 3.90 Å, 6 Ta at 4.51 Å
   Ta (0.000, 0.000, 0.000): 14 K at 3.90–4.51 Å